Relaxed crystal structures (calculated, ±5 kJ/mol per atom)

Ti9Ru18Ni2B8
Space group P4/mbm (No. 127), 74 atoms in the conventional cell
Cell: a = 17.446 Å, c = 2.972 Å
Ti ×4 at 0.8030 0.3030 0.5000; neighbours 10 Ru at 2.65–3.24 Å, 4 B at 2.67–2.86 Å, 3 Ti at 2.97–3.24 Å
Ti ×2 at 0.5000 0.5000 0.5000; neighbours 8 Ru at 2.57 Å, 6 Ti at 2.97–3.34 Å
Ti ×8 at 0.6879 0.5361 0.5000; neighbours 3 B at 2.63–2.90 Å, 10 Ru at 2.77–2.91 Å, 4 Ti at 2.97–3.40 Å
Ti ×4 at 0.8283 0.6717 0.5000; neighbours 8 Ru at 2.54–2.56 Å, 5 Ti at 2.97–3.40 Å, 1 Ni at 3.02 Å
Ni ×4 at 0.9505 0.5495 0.5000; neighbours 3 Ni at 2.44–2.97 Å, 2 B at 2.48 Å, 8 Ru at 2.57–2.76 Å, 1 Ti at 3.02 Å
B ×8 at 0.6709 0.3797 0.5000; neighbours 6 Ru at 2.14–2.21 Å, 3 Ti at 2.63–2.74 Å
B ×8 at 0.8372 0.4632 0.5000; neighbours 6 Ru at 2.15–2.20 Å, 1 Ni at 2.48 Å, 2 Ti at 2.86–2.90 Å
Ru ×8 at 0.7557 0.4196 0.0000; neighbours 4 B at 2.19–2.21 Å, 4 Ti at 2.65–2.78 Å, 6 Ru at 2.66–2.97 Å
Ru ×4 at 0.9197 0.4197 0.0000; neighbours 4 B at 2.20 Å, 4 Ni at 2.76 Å, 6 Ru at 2.79–2.97 Å, 2 Ti at 3.24 Å
Ru ×8 at 0.8306 0.5521 0.0000; neighbours 2 B at 2.15 Å, 4 Ti at 2.56–2.91 Å, 2 Ni at 2.57 Å, 6 Ru at 2.66–2.97 Å
Ru ×8 at 0.6685 0.2896 0.0000; neighbours 2 B at 2.16 Å, 6 Ti at 2.54–2.79 Å, 6 Ru at 2.73–2.99 Å
Ru ×8 at 0.5988 0.4314 0.0000; neighbours 2 B at 2.14 Å, 6 Ti at 2.57–2.82 Å, 6 Ru at 2.75–2.97 Å
Volume 452.2 Å³ per formula unit, formation energy -1804 kJ/mol

---

Sc2Ni21B6
Space group Fm-3m (No. 225), 116 atoms in the conventional cell
Cell: a = 10.513 Å
Sc ×8 at 0.2500 0.2500 0.7500; neighbours 16 Ni at 2.47–2.89 Å
Ni ×4 at 0.0000 0.5000 0.5000; neighbours 12 Ni at 2.51 Å
Ni ×32 at 0.8856 0.8856 0.6144; neighbours 3 B at 2.09 Å, 9 Ni at 2.41–2.64 Å, 1 Sc at 2.47 Å
Ni ×48 at 0.1692 0.6692 0.5000; neighbours 2 B at 2.07 Å, 10 Ni at 2.40–2.64 Å, 2 Sc at 2.89 Å
B ×24 at 0.0000 0.0000 0.7294; neighbours 8 Ni at 2.07 Å
Volume 290.5 Å³ per formula unit, formation energy -1037 kJ/mol